# Relaxed crystal structure (calculated, machine-learned potential, ±0.05 eV per atom)

### Mg14YSi
Space group Amm2 (No. 38), 32 atoms in the conventional cell
Cell: a = 10.302 Å, b = 6.156 Å, c = 11.319 Å
Y ×2; neighbours 2 Si at 3.09 Å, 10 Mg at 3.18–3.22 Å
Mg ×2; neighbours 12 Mg at 3.08–3.24 Å
Mg ×2; neighbours 12 Mg at 3.08–3.27 Å
Mg ×4; neighbours 1 Si at 2.96 Å, 8 Mg at 2.98–3.24 Å, 2 Y at 3.22 Å
Mg ×4; neighbours 12 Mg at 3.02–3.35 Å
Mg ×8; neighbours 10 Mg at 3.08–3.31 Å, 1 Si at 3.14 Å, 1 Y at 3.22 Å
Mg ×4; neighbours 11 Mg at 3.09–3.25 Å, 1 Y at 3.18 Å
Mg ×4; neighbours 1 Si at 3.02 Å, 11 Mg at 3.09–3.35 Å
Si ×2; neighbours 8 Mg at 2.96–3.14 Å, 2 Y at 3.09 Å
Volume 358.9 Å³ per formula unit, formation energy -0.27 eV per formula unit

---

# Relaxed crystal structure (±5 kJ/mol per atom)

Mg6YSi
Space group Pm (No. 6), 8 atoms in the conventional cell
Cell: a = 5.888 Å, b = 4.856 Å, c = 6.510 Å, β = 105.88 °
Y ×1 at 0.1172 0.0000 0.3935; neighbours 2 Si at 2.92–3.03 Å, 12 Mg at 3.24–4.12 Å
Mg ×1 at 0.6612 0.0000 0.7873; neighbours 1 Si at 2.91 Å, 8 Mg at 2.96–3.10 Å, 2 Y at 3.51–4.12 Å
Mg ×1 at 0.1931 0.0000 0.9189; neighbours 8 Mg at 3.01–3.49 Å, 1 Si at 3.08 Å, 2 Y at 3.24–3.33 Å
Mg ×1 at 0.8460 0.5000 0.0709; neighbours 9 Mg at 3.00–3.49 Å, 2 Y at 3.32 Å
Mg ×1 at 0.3758 0.5000 0.2128; neighbours 2 Si at 2.79 Å, 7 Mg at 3.00–3.26 Å, 2 Y at 3.25 Å
Mg ×1 at 0.3632 0.5000 0.7106; neighbours 9 Mg at 2.96–3.26 Å, 2 Y at 3.26 Å
Mg ×1 at 0.8362 0.5000 0.5770; neighbours 7 Mg at 2.98–3.31 Å, 2 Si at 3.02 Å, 2 Y at 3.34 Å
Si ×1 at 0.6073 0.0000 0.3288; neighbours 6 Mg at 2.79–3.08 Å, 2 Y at 2.92–3.03 Å
Volume 179.0 Å³ per formula unit, formation energy -56 kJ/mol